Crystal structures (calculated, ±5 kJ/mol per atom)

Cs2MnOF5
Space group Cmm2 (No. 35), 18 atoms in the conventional cell
Cell: a = 8.556 Å, b = 9.574 Å, c = 4.192 Å
Cs ×4 at 0.2500 0.2500 0.5090; neighbours 10 F at 3.03–3.21 Å, 2 O at 3.32 Å
Mn ×2 at 0.0000 0.0000 0.0065; neighbours 6 F at 1.86–2.10 Å
O ×2 at 0.0000 0.5000 0.3107; neighbours 4 Cs at 3.32 Å
F ×2 at 0.5000 0.5000 0.5061; neighbours 2 Mn at 2.09 Å, 4 Cs at 3.21 Å
F ×4 at 0.0000 0.1939 0.0046; neighbours 1 Mn at 1.86 Å, 4 Cs at 3.03–3.06 Å
F ×4 at 0.2821 0.5000 0.0068; neighbours 1 Mn at 1.86 Å, 4 Cs at 3.19 Å
Volume 171.7 Å³ per formula unit, formation energy -2059 kJ/mol

---

CsBi4Te6
Space group C2/m (No. 12), 88 atoms in the conventional cell
Cell: a = 51.458 Å, b = 4.377 Å, c = 14.291 Å, β = 101.24 °
Cs ×4 at 0.8130 0.5000 0.4821; neighbours 9 Te at 3.73–4.05 Å, 2 Cs at 4.38 Å, 2 Bi at 4.50–4.84 Å
Cs ×4 at 0.9457 0.0000 0.4891; neighbours 10 Te at 3.89–4.12 Å, 3 Cs at 4.38–5.53 Å, 2 Bi at 4.79–4.88 Å
Bi ×4 at 0.8371 0.0000 0.9064; neighbours 6 Te at 3.06–3.24 Å
Bi ×4 at 0.7875 0.5000 0.0898; neighbours 6 Te at 3.10–3.20 Å
Bi ×4 at 0.5884 0.0000 0.9394; neighbours 6 Te at 3.00–3.36 Å
Bi ×4 at 0.5402 0.5000 0.1387; neighbours 5 Te at 3.05–3.42 Å, 1 Bi at 3.22 Å
Bi ×4 at 0.6360 0.5000 0.7509; neighbours 6 Te at 2.98–3.39 Å, 1 Cs at 4.88 Å
Bi ×4 at 0.9847 0.0000 0.2107; neighbours 5 Te at 3.01–3.34 Å, 1 Bi at 3.22 Å, 1 Cs at 4.79 Å
Bi ×4 at 0.7354 0.0000 0.2600; neighbours 6 Te at 2.99–3.38 Å, 1 Cs at 4.84 Å
Bi ×4 at 0.8852 0.5000 0.7182; neighbours 6 Te at 2.95–3.33 Å, 1 Cs at 4.50 Å
Te ×4 at 0.6758 0.0000 0.2456; neighbours 4 Bi at 3.04–3.28 Å, 1 Cs at 3.82 Å
Te ×4 at 0.9680 0.5000 0.0350; neighbours 5 Bi at 3.00–3.32 Å
Te ×4 at 0.7605 0.0000 0.5955; neighbours 2 Bi at 2.99 Å, 3 Cs at 3.73–4.05 Å
Te ×4 at 0.6040 0.5000 0.1030; neighbours 6 Bi at 3.06–3.42 Å
Te ×4 at 0.9200 0.0000 0.2145; neighbours 4 Bi at 3.02–3.34 Å, 1 Cs at 3.89 Å
Te ×4 at 0.6238 0.5000 0.4264; neighbours 2 Bi at 2.98 Å, 3 Cs at 3.92–3.99 Å
Te ×4 at 0.7980 0.0000 0.2460; neighbours 4 Bi at 3.10–3.39 Å, 2 Cs at 3.97 Å
Te ×4 at 0.9423 0.5000 0.7144; neighbours 3 Bi at 2.95–3.05 Å, 2 Cs at 3.93 Å
Te ×4 at 0.6531 0.0000 0.9287; neighbours 6 Bi at 3.12–3.36 Å
Te ×4 at 0.6218 0.0000 0.6083; neighbours 2 Bi at 2.98 Å, 3 Cs at 3.82–4.11 Å
Te ×4 at 0.7248 0.5000 0.0762; neighbours 6 Bi at 3.20–3.38 Å
Te ×4 at 0.9923 0.5000 0.3586; neighbours 2 Bi at 3.01 Å, 4 Cs at 3.97–4.12 Å
Volume 394.7 Å³ per formula unit, formation energy -375 kJ/mol

---

MgSi2
Space group P1 (No. 1), 12 atoms in the conventional cell
Cell: a = 5.211 Å, b = 5.718 Å, c = 8.807 Å, α = 74.30 °, β = 76.36 °, γ = 63.31 °
Mg ×1 at 0.5918 0.8386 0.7614; neighbours 8 Si at 2.69–3.14 Å, 2 Mg at 3.25–3.38 Å
Mg ×1 at 0.6379 0.0843 0.2792; neighbours 6 Si at 2.64–2.92 Å, 4 Mg at 3.09–3.44 Å
Mg ×1 at 0.9445 0.5078 0.2182; neighbours 6 Si at 2.78–3.07 Å, 4 Mg at 3.09–3.40 Å
Mg ×1 at 0.5348 0.4292 0.5699; neighbours 6 Si at 2.70–3.05 Å, 4 Mg at 3.25–3.44 Å
Si ×1 at 0.3706 0.9461 0.1107; neighbours 3 Si at 2.37–2.44 Å, 3 Mg at 2.71–3.14 Å
Si ×1 at 0.9892 0.2773 0.9524; neighbours 4 Si at 2.35–2.50 Å, 1 Mg at 2.90 Å
Si ×1 at 0.2177 0.1796 0.5390; neighbours 3 Si at 2.38 Å, 3 Mg at 2.72–2.79 Å
Si ×1 at 0.1393 0.9482 0.3793; neighbours 3 Si at 2.36–2.39 Å, 4 Mg at 2.66–3.05 Å
Si ×1 at 0.2234 0.5734 0.8486; neighbours 3 Si at 2.38–2.40 Å, 3 Mg at 2.71–3.13 Å
Si ×1 at 0.4731 0.5234 0.0604; neighbours 3 Si at 2.37–2.50 Å, 4 Mg at 2.64–3.05 Å
Si ×1 at 0.9225 0.6477 0.5012; neighbours 2 Si at 2.36–2.39 Å, 5 Mg at 2.69–3.00 Å
Si ×1 at 0.9545 0.0453 0.7800; neighbours 3 Si at 2.35–2.39 Å, 3 Mg at 2.69–2.96 Å
Volume 55.9 Å³ per formula unit, formation energy 43 kJ/mol

---

LaNiAs
Space group P-6m2 (No. 187), 3 atoms in the conventional cell
Cell: a = 4.151 Å, c = 4.094 Å
La ×1 at 0.3333 0.6667 0.5000; neighbours 6 As at 3.15 Å, 6 Ni at 3.15 Å, 8 La at 4.09–4.15 Å
Ni ×1 at 0.6667 0.3333 0.0000; neighbours 3 As at 2.40 Å, 6 La at 3.15 Å
As ×1 at 0.0000 0.0000 0.0000; neighbours 3 Ni at 2.40 Å, 6 La at 3.15 Å
Volume 61.1 Å³ per formula unit, formation energy -341 kJ/mol
Same arrangement of atoms: SrSiGe, LaCuSn, CeCuGe, CeNiSi

---

NdNiSb2
Space group P4/nmm (No. 129), 8 atoms in the conventional cell, origin choice 2
Cell: a = 4.330 Å, c = 9.648 Å
Nd ×2 at 0.2500 0.2500 0.7426; neighbours 4 Ni at 3.19 Å, 9 Sb at 3.22–3.67 Å, 4 Nd at 4.33 Å
Ni ×2 at 0.7500 0.2500 0.5000; neighbours 4 Sb at 2.54 Å, 4 Ni at 3.06 Å, 4 Nd at 3.19 Å
Sb ×2 at 0.7500 0.2500 0.0000; neighbours 4 Sb at 3.06 Å, 4 Nd at 3.29 Å
Sb ×2 at 0.2500 0.2500 0.3622; neighbours 4 Ni at 2.54 Å, 5 Nd at 3.22–3.67 Å
Volume 90.5 Å³ per formula unit, formation energy -341 kJ/mol
Same arrangement of atoms: URuSb2, PrCoSb2, TbNiSb2, UNiSb2

---

Li4Co5SnO12
Space group C2/m (No. 12), 44 atoms in the conventional cell
Cell: a = 4.926 Å, b = 8.527 Å, c = 9.722 Å, β = 99.82 °
Li ×8 at 0.4126 0.1660 0.7417; neighbours 6 O at 2.10–2.14 Å
Co ×4 at 0.5000 0.3350 0.5000; neighbours 6 O at 1.89–1.92 Å
Co ×4 at 0.5000 0.8333 0.0000; neighbours 6 O at 1.91 Å
Co ×2 at 0.5000 0.0000 0.5000; neighbours 6 O at 1.89–1.92 Å
Sn ×2 at 0.5000 0.5000 0.0000; neighbours 6 O at 2.04 Å
O ×8 at 0.3596 0.3225 0.1102; neighbours 2 Co at 1.91 Å, 1 Sn at 2.04 Å, 2 Li at 2.13 Å
O ×8 at 0.3024 0.1696 0.3992; neighbours 3 Co at 1.89–1.92 Å, 2 Li at 2.11 Å
O ×4 at 0.2071 0.0000 0.6020; neighbours 3 Co at 1.89–1.91 Å, 2 Li at 2.10 Å
O ×4 at 0.3918 0.0000 0.1102; neighbours 2 Co at 1.91 Å, 1 Sn at 2.04 Å, 2 Li at 2.13 Å
Volume 201.2 Å³ per formula unit, formation energy -3502 kJ/mol

---

Pb4V2Se6O21
Space group Fdd2 (No. 43), 264 atoms in the conventional cell
Cell: a = 12.190 Å, b = 24.673 Å, c = 12.883 Å
V ×16 at 0.3575 0.6181 0.9355; neighbours 5 O at 1.63–1.98 Å
Pb ×16 at 0.3662 0.6190 0.3997; neighbours 7 O at 2.41–2.97 Å
Pb ×16 at 0.6423 0.4627 0.6778; neighbours 8 O at 2.43–3.01 Å
Se ×16 at 0.3902 0.5486 0.1545; neighbours 3 O at 1.66–1.72 Å
Se ×16 at 0.6169 0.5310 0.4365; neighbours 3 O at 1.66–1.81 Å
Se ×16 at 0.0973 0.5590 0.3909; neighbours 3 O at 1.69 Å
O ×16 at 0.4256 0.6700 0.8877; neighbours 1 V at 1.65 Å, 1 Pb at 2.51 Å
O ×16 at 0.3089 0.5819 0.8397; neighbours 1 V at 1.63 Å, 1 Pb at 2.43 Å
O ×16 at 0.9846 0.5726 0.4651; neighbours 1 Se at 1.71 Å, 1 V at 1.95 Å
O ×16 at 0.8184 0.5930 0.5767; neighbours 1 Se at 1.72 Å, 1 V at 1.98 Å, 1 Pb at 2.80 Å
O ×16 at 0.4698 0.5941 0.2220; neighbours 1 Se at 1.72 Å, 1 V at 1.98 Å, 1 Pb at 2.69 Å
O ×16 at 0.2942 0.5379 0.2441; neighbours 1 Se at 1.66 Å, 2 Pb at 2.76–2.97 Å
O ×16 at 0.6832 0.4776 0.4838; neighbours 1 Se at 1.66 Å, 2 Pb at 2.58–2.69 Å
O ×16 at 0.5552 0.5570 0.5422; neighbours 1 Se at 1.68 Å, 2 Pb at 2.41–3.01 Å
O ×8 at 0.5000 0.5000 0.3735; neighbours 2 Se at 1.81 Å
O ×16 at 0.5465 0.5571 0.7686; neighbours 1 Se at 1.69 Å, 3 Pb at 2.53–2.86 Å
O ×16 at 0.1644 0.6195 0.3859; neighbours 1 Se at 1.70 Å, 2 Pb at 2.46 Å
Volume 484.3 Å³ per formula unit, formation energy -4272 kJ/mol

---

NdSI
Space group Pbca (No. 61), 24 atoms in the conventional cell
Cell: a = 6.957 Å, b = 14.080 Å, c = 7.220 Å
Nd ×8 at 0.7586 0.5834 0.4690; neighbours 4 S at 2.79–2.81 Å, 4 I at 3.21–4.12 Å
S ×8 at 0.4986 0.9744 0.2409; neighbours 4 Nd at 2.79–2.81 Å
I ×8 at 0.6757 0.7002 0.0963; neighbours 4 Nd at 3.21–4.12 Å
Volume 88.4 Å³ per formula unit, formation energy -601 kJ/mol